## Median bond lengths in relaxed crystals (computed)

bond  neighbours  average length, median (Å)  average length, middle 80% (Å)  crystals  example
Cr–O  8           1.91                        1.91–2.08                       8         Rb3CrO8
Mo–O  8           1.96                        1.95–2.15                       6         Rb2MoO8
W–O   8           2.06                        1.96–2.51                       6         WSiO4


Cr(III)–O: neighbours 6; average length, median 1.98 Å; average length, middle 80% 1.96–2.01 Å; crystals 229; example Li15Cr15SiO32. Mo(III)–O: neighbours 6; average length, median 2.10 Å; average length, middle 80% 2.09–2.12 Å; crystals 46; example Li3MoP2O8. W(III)–O: neighbours 6; average length, median 2.11 Å; average length, middle 80% 2.09–2.12 Å; crystals 36; example MgW2P8O24.


bond      neighbours  average length, median (Å)  average length, middle 80% (Å)  crystals  example
Cr(IV)–O  6           1.90                        1.88–1.96                       103       LiCrP5O15
Mo(IV)–O  6           2.01                        1.98–2.04                       67        MoP2O7
W(IV)–O   6           2.02                        1.98–2.06                       61        ZnW3O7